## Relaxed crystal structure (computed, machine-learned potential, ±0.05 eV per atom)

### DyCdHg2
Space group Fm-3m (No. 225), 16 atoms in the conventional cell
Cell: a = 7.051 Å
Dy ×4 at 0.5000 0.5000 0.5000; neighbours 8 Hg at 3.05 Å, 6 Cd at 3.53 Å
Cd ×4 at 0.0000 0.0000 0.0000; neighbours 8 Hg at 3.05 Å, 6 Dy at 3.53 Å
Hg ×8 at 0.2500 0.2500 0.7500; neighbours 4 Dy at 3.05 Å, 4 Cd at 3.05 Å
Volume 87.6 Å³ per formula unit, formation energy -2.04 eV per formula unit
Same arrangement of atoms: GdDyZn2, LiPmHg2, NdLuIn2, MgScHg2